Crystal structures of CrUO9 (calculated, ±7 meV/atom)

a) P1, 173.4 Å³ per formula unit, relative energy 0 meV/atom; a = 7.255 Å, b = 7.616 Å, c = 12.573 Å, α = 87.0 °, β = 89.7 °, γ = 89.0 °
   U: 6 to 7 O at 1.76–2.83 Å
   Cr: 4 O at 1.64–1.66 Å
   O: 0 to 1 Cr at 1.64–1.66 Å, 0 to 1 U at 1.76–2.83 Å, 0 to 2 O at 1.25–1.29 Å
b) P2_1, 183.1 Å³ per formula unit, relative energy 94 meV/atom; a = 8.721 Å, b = 7.076 Å, c = 11.868 Å, β = 90.4 °
   U: 6 to 7 O at 1.76–3.25 Å
   Cr: 4 O at 1.59–1.69 Å
   O: 0 to 1 Cr at 1.59–1.69 Å, 0 to 1 U at 1.76–3.25 Å, 0 to 2 O at 1.21–1.29 Å

---

Crystal structures of UCr6P4 (±1.7 kcal/mol)

a) P-6m2, 144.4 Å³ per formula unit, relative energy 0.0 kcal/mol; a = 7.037 Å, c = 3.367 Å
   U (0.333, 0.667, 0.000): 6 P at 2.82 Å, 12 Cr at 2.98–3.55 Å, 2 U at 3.37 Å
   Cr (0.132, 0.264, 0.500): 4 P at 2.33–2.37 Å, 8 Cr at 2.76–3.37 Å, 2 U at 2.98 Å
   Cr (0.408, 0.204, 0.000): 5 P at 2.39–2.49 Å, 8 Cr at 2.73–3.37 Å, 2 U at 3.55 Å
   P (0.000, 0.000, 0.000): 9 Cr at 2.33–2.49 Å
   P (0.519, 0.481, 0.500): 6 Cr at 2.37–2.39 Å, 2 U at 2.82 Å

b) Pmmn, 144.5 Å³ per formula unit, relative energy 0.1 kcal/mol; a = 3.443 Å, b = 6.995 Å, c = 12.000 Å; origin choice 2
   U (0.250, 0.750, 0.182): 6 P at 2.82–2.85 Å, 12 Cr at 2.98–3.52 Å, 2 U at 3.44 Å
   Cr (0.250, 0.556, 0.924): 4 P at 2.34–2.37 Å, 7 Cr at 2.62–3.44 Å, 3 U at 3.03–3.37 Å
   Cr (0.750, 0.554, 0.589): 5 P at 2.39–2.45 Å, 9 Cr at 2.70–3.44 Å, 1 U at 3.47 Å
   Cr (0.750, 0.750, 0.384): 4 P at 2.30–2.37 Å, 8 Cr at 2.76–3.44 Å, 2 U at 2.98 Å
   Cr (0.250, 0.250, 0.217): 5 P at 2.41–2.51 Å, 8 Cr at 2.70–3.44 Å, 2 U at 3.52 Å
   P (0.250, 0.750, 0.512): 8 Cr at 2.30–2.45 Å
   P (0.250, 0.529, 0.727): 6 Cr at 2.37–2.41 Å, 2 U at 2.82 Å
   P (0.750, 0.750, 0.992): 7 Cr at 2.34–2.51 Å, 2 U at 2.85 Å

---

Relaxed crystal structure (±0.9 kcal/mol per atom)

CsUSbO6
Space group Imma (No. 74), 36 atoms in the conventional cell
Cell: a = 7.283 Å, b = 7.835 Å, c = 10.700 Å
Cs ×4 at 0.0000 0.2500 0.1126; neighbours 18 O at 3.20–4.03 Å
U ×4 at 0.5000 0.0000 0.0000; neighbours 6 O at 2.04–2.11 Å
Sb ×4 at 0.2500 0.7500 0.2500; neighbours 6 O at 1.94–1.98 Å
O ×4 at 0.5000 0.2500 0.0727; neighbours 2 U at 2.11 Å, 3 Cs at 3.37–3.67 Å
O ×4 at 0.0000 0.7500 0.1861; neighbours 2 Sb at 1.94 Å, 3 Cs at 3.20–4.00 Å
O ×16 at 0.3028 0.4297 0.8748; neighbours 1 Sb at 1.98 Å, 1 U at 2.04 Å, 3 Cs at 3.34–4.03 Å
Volume 152.6 Å³ per formula unit, formation energy −523 kcal/mol

---

Relaxed crystal structures (±1.2 kcal/mol per atom)

### CsAgUS3
Space group Cmcm (No. 63), 24 atoms in the conventional cell
Cell: a = 4.098 Å, b = 15.085 Å, c = 10.477 Å
Cs ×4 at 0.0000 0.2585 0.2500; neighbours 8 S at 3.46–3.70 Å
U ×4 at 0.5000 0.5000 0.5000; neighbours 6 S at 2.74–2.75 Å
Ag ×4 at 0.0000 0.4557 0.7500; neighbours 4 S at 2.48–2.55 Å
S ×8 at 0.0000 0.3824 0.5378; neighbours 1 Ag at 2.48 Å, 2 U at 2.74 Å, 3 Cs at 3.55–3.70 Å
S ×4 at 0.0000 0.0566 0.7500; neighbours 2 Ag at 2.55 Å, 2 U at 2.75 Å, 2 Cs at 3.46 Å
Volume 161.9 Å³ per formula unit, formation energy -199 kcal/mol

### TiAu2Ga
Space group I4/mmm (No. 139), 8 atoms in the conventional cell
Cell: a = 4.235 Å, c = 7.237 Å
Ti ×2 at 0.0000 0.0000 0.5000; neighbours 8 Au at 2.79 Å, 4 Ga at 2.99 Å
Ga ×2 at 0.0000 0.0000 0.0000; neighbours 8 Au at 2.79 Å, 4 Ti at 2.99 Å
Au ×4 at 0.5000 0.0000 0.2500; neighbours 4 Ga at 2.79 Å, 4 Ti at 2.79 Å, 4 Au at 2.99 Å
Volume 64.9 Å³ per formula unit, formation energy -32 kcal/mol
Same arrangement of atoms: LiAg2Sb, TlIn2Bi, ScAu2Pb, PdPtCd2

### Li4Mn3Ti2Nb3O16
Space group Cm (No. 8), 56 atoms in the conventional cell
Cell: a = 10.681 Å, b = 5.988 Å, c = 9.684 Å, β = 91.68 °
Li ×2 at 0.8261 0.5000 0.9031; neighbours 4 O at 1.93–2.06 Å
Li ×2 at 0.5041 0.5000 0.9949; neighbours 4 O at 1.77–2.05 Å
Li ×2 at 0.9932 0.0000 0.4863; neighbours 4 O at 1.80–2.04 Å
Li ×2 at 0.6665 0.0000 0.3980; neighbours 4 O at 1.92–2.03 Å
Ti ×2 at 0.8583 0.5000 0.4790; neighbours 6 O at 1.77–2.54 Å
Ti ×2 at 0.6729 0.0000 0.0038; neighbours 6 O at 1.80–2.28 Å
Mn ×4 at 0.9202 0.7442 0.2016; neighbours 6 O at 2.05–2.32 Å
Mn ×2 at 0.8302 0.0000 0.7076; neighbours 6 O at 2.06–2.21 Å
Nb ×2 at 0.6779 0.5000 0.2283; neighbours 6 O at 1.93–2.15 Å
Nb ×4 at 0.5851 0.2392 0.7182; neighbours 6 O at 1.90–2.08 Å, 1 Nb at 2.86 Å
O ×4 at 0.9223 0.7390 0.5940; neighbours 1 Ti at 1.93 Å, 1 Li at 2.04 Å, 1 Nb at 2.08 Å, 1 Mn at 2.16 Å
O ×2 at 0.9792 0.5000 0.3577; neighbours 1 Ti at 1.77 Å, 1 Li at 2.03 Å, 2 Mn at 2.18 Å
O ×2 at 0.8151 0.5000 0.1014; neighbours 1 Li at 1.93 Å, 1 Nb at 1.94 Å, 2 Mn at 2.07 Å
O ×2 at 0.5123 0.5000 0.3024; neighbours 1 Li at 1.80 Å, 1 Nb at 1.93 Å, 2 Mn at 2.05 Å
O ×2 at 0.5011 0.5000 0.8117; neighbours 1 Li at 1.77 Å, 2 Nb at 2.03 Å, 1 Mn at 2.06 Å
O ×4 at 0.7556 0.7151 0.3515; neighbours 1 Nb at 1.93 Å, 1 Li at 2.01 Å, 1 Ti at 2.08 Å, 1 Mn at 2.32 Å
O ×2 at 0.8294 0.0000 0.0775; neighbours 1 Ti at 1.80 Å, 1 Li at 2.05 Å, 2 Mn at 2.16 Å
O ×2 at 0.6534 0.5000 0.6058; neighbours 1 Li at 2.04 Å, 2 Nb at 2.05 Å, 1 Ti at 2.54 Å
O ×4 at 0.7251 0.2240 0.8435; neighbours 1 Nb at 1.90 Å, 1 Li at 2.05 Å, 1 Ti at 2.14 Å, 1 Mn at 2.21 Å
O ×2 at 0.6576 0.0000 0.5952; neighbours 1 Li at 1.92 Å, 2 Nb at 2.03 Å, 1 Mn at 2.11 Å
O ×4 at 0.5976 0.2465 0.0959; neighbours 1 Ti at 1.91 Å, 1 Li at 2.05 Å, 1 Nb at 2.15 Å, 1 Mn at 2.18 Å
O ×2 at 0.5101 0.0000 0.8457; neighbours 1 Li at 2.06 Å, 2 Nb at 2.07 Å, 1 Ti at 2.28 Å
Volume 309.6 Å³ per formula unit, formation energy -1701 kcal/mol

### MgCdV2O6
Space group Cm (No. 8), 20 atoms in the conventional cell
Cell: a = 10.762 Å, b = 3.923 Å, c = 6.588 Å, β = 102.37 °
Mg ×2 at 0.9191 0.5000 0.2184; neighbours 5 O at 1.98–2.06 Å
V ×2 at 0.7466 0.5000 0.6682; neighbours 5 O at 1.65–2.01 Å
V ×2 at 0.7501 0.0000 0.3390; neighbours 5 O at 1.68–2.00 Å
Cd ×2 at 0.9698 0.0000 0.9106; neighbours 5 O at 2.15–2.48 Å
O ×2 at 0.5997 0.5000 0.7046; neighbours 1 V at 1.65 Å, 1 Cd at 2.15 Å
O ×2 at 0.7784 0.5000 0.3877; neighbours 3 V at 1.95–2.00 Å, 1 Mg at 2.06 Å
O ×2 at 0.7739 0.0000 0.6311; neighbours 3 V at 1.89–2.01 Å, 1 Cd at 2.48 Å
O ×2 at 0.8780 0.5000 0.9007; neighbours 1 V at 1.85 Å, 1 Mg at 2.04 Å, 2 Cd at 2.19 Å
O ×2 at 0.6020 0.0000 0.1914; neighbours 1 V at 1.68 Å, 1 Mg at 2.01 Å
O ×2 at 0.8924 0.0000 0.2241; neighbours 1 V at 1.85 Å, 2 Mg at 1.98 Å, 1 Cd at 2.39 Å
Volume 135.8 Å³ per formula unit, formation energy -540 kcal/mol

### Eu2Si2O7
Space group P2_1/c (No. 14), 44 atoms in the conventional cell
Cell: a = 6.549 Å, b = 6.637 Å, c = 12.539 Å, β = 108.01 °
Eu ×4 at 0.5281 0.3931 0.8617; neighbours 8 O at 2.28–2.58 Å
Eu ×4 at 0.8528 0.1803 0.1558; neighbours 10 O at 2.36–3.23 Å
Si ×4 at 0.1025 0.3262 0.9149; neighbours 4 O at 1.60–1.65 Å
Si ×4 at 0.2917 0.0752 0.1094; neighbours 4 O at 1.60–1.65 Å
O ×4 at 0.0928 0.2151 0.0310; neighbours 2 Si at 1.65 Å, 1 Eu at 2.55 Å
O ×4 at 0.2760 0.5108 0.9511; neighbours 1 Si at 1.64 Å, 3 Eu at 2.39–2.45 Å
O ×4 at 0.4974 0.2215 0.1665; neighbours 1 Si at 1.63 Å, 3 Eu at 2.39–2.58 Å
O ×4 at 0.2060 0.0062 0.2117; neighbours 1 Si at 1.62 Å, 3 Eu at 2.45–2.83 Å
O ×4 at 0.8740 0.4134 0.8415; neighbours 1 Si at 1.60 Å, 3 Eu at 2.36–3.23 Å
O ×4 at 0.2043 0.1705 0.8465; neighbours 1 Si at 1.61 Å, 3 Eu at 2.36–2.93 Å
O ×4 at 0.3388 0.8910 0.0384; neighbours 1 Si at 1.60 Å, 2 Eu at 2.28–2.42 Å
Volume 129.6 Å³ per formula unit, formation energy -863 kcal/mol

### Li2FeSiO4
Space group P2_1/c (No. 14), 32 atoms in the conventional cell
Cell: a = 6.193 Å, b = 5.039 Å, c = 10.796 Å, β = 92.01 °
Li ×4 at 0.9933 0.6921 0.3323; neighbours 4 O at 1.93–1.99 Å
Li ×4 at 0.7802 0.7932 0.0747; neighbours 4 O at 1.91–2.09 Å
Fe ×4 at 0.4916 0.6977 0.3423; neighbours 4 O at 1.93–2.11 Å
Si ×4 at 0.7516 0.1945 0.4094; neighbours 4 O at 1.60–1.67 Å
O ×4 at 0.9498 0.3064 0.3337; neighbours 1 Si at 1.60 Å, 3 Li at 1.91–1.96 Å
O ×4 at 0.7546 0.8702 0.4135; neighbours 1 Si at 1.64 Å, 2 Li at 1.93–1.96 Å, 1 Fe at 1.98 Å
O ×4 at 0.7514 0.1875 0.0501; neighbours 1 Si at 1.63 Å, 1 Fe at 1.93 Å, 2 Li at 1.99–2.01 Å
O ×4 at 0.5165 0.2803 0.3394; neighbours 1 Si at 1.67 Å, 2 Fe at 2.00–2.11 Å, 1 Li at 2.09 Å
Volume 84.2 Å³ per formula unit, formation energy -460 kcal/mol

### Li10GeP2Se12
Space group P4_2mc (No. 105), 50 atoms in the conventional cell
Cell: a = 9.126 Å, c = 13.098 Å
Li ×8 at 0.2338 0.2727 0.2947; neighbours 4 Se at 2.49–2.81 Å
Li ×2 at 0.0000 0.0000 0.9432; neighbours 6 Se at 2.71–2.81 Å
Li ×2 at 0.5000 0.5000 0.5463; neighbours 6 Se at 2.72–2.89 Å
Li ×8 at 0.2584 0.7290 0.0334; neighbours 5 Se at 2.49–3.01 Å
Ge ×2 at 0.5000 0.5000 0.7995; neighbours 4 Se at 2.35–2.37 Å
P ×2 at 0.0000 0.0000 0.6864; neighbours 4 Se at 2.19–2.21 Å
P ×2 at 0.0000 0.5000 0.5058; neighbours 4 Se at 2.18–2.21 Å
Se ×4 at 0.0000 0.6987 0.4100; neighbours 1 P at 2.21 Å, 5 Li at 2.63–2.98 Å
Se ×4 at 0.5000 0.1940 0.1035; neighbours 1 P at 2.18 Å, 3 Li at 2.49–2.89 Å
Se ×4 at 0.0000 0.7966 0.0941; neighbours 1 P at 2.21 Å, 3 Li at 2.56–2.71 Å
Se ×4 at 0.5000 0.2858 0.4020; neighbours 1 Ge at 2.37 Å, 5 Li at 2.72–2.81 Å
Se ×4 at 0.0000 0.1989 0.7798; neighbours 1 P at 2.19 Å, 3 Li at 2.52–2.81 Å
Se ×4 at 0.5000 0.7111 0.6972; neighbours 1 Ge at 2.35 Å, 5 Li at 2.49–3.01 Å
Volume 545.4 Å³ per formula unit, formation energy -550 kcal/mol
Same arrangement of atoms: Li10SnP2Se12

### CsCuO
Space group Cmcm (No. 63), 12 atoms in the conventional cell
Cell: a = 5.866 Å, b = 10.391 Å, c = 5.060 Å
Cs ×4 at 0.0000 0.1884 0.7500; neighbours 4 O at 3.00–3.18 Å
Cu ×4 at 0.5000 0.0000 0.0000; neighbours 2 O at 1.82 Å
O ×4 at 0.5000 0.1265 0.7500; neighbours 2 Cu at 1.82 Å, 4 Cs at 3.00–3.18 Å
Volume 77.1 Å³ per formula unit, formation energy -80 kcal/mol

---

Crystal structures of CuU2P2O20 (±16 kJ/mol)

a) Cmm2, 397.4 Å³ per formula unit, energy above the lowest 158.7 kJ/mol
   U: 6 O at 1.78–2.24 Å
   Cu: 5 O at 2.00–2.04 Å
   P: 4 O at 1.53 Å
   O: 0 to 2 O at 1.25–1.42 Å, 0 to 1 Cu at 2.00–2.04 Å, 0 to 1 U at 1.78–2.24 Å, 0 to 1 P at 1.53 Å
b) P1, 372.0 Å³ per formula unit, energy above the lowest 0.0 kJ/mol
   U: 6 to 7 O at 1.76–3.21 Å
   Cu: 4 O at 1.83–2.06 Å
   P: 4 O at 1.53–1.54 Å
   O: 0 to 1 U at 1.76–3.21 Å, 0 to 1 Cu at 1.83–2.06 Å, 0 to 1 P at 1.53–1.54 Å, 0 to 2 O at 1.21–1.48 Å

---

Isostructural E6Cu12U2S15, E = K, Rb and Cs, Ia-3d (No. 230) (±0.04 eV per atom)

- K6Cu12U2S15: a 18.581 Å, E–S distance 3.24 Å, formation energy from the elements -33.77 eV per formula unit
- Rb6Cu12U2S15: a 18.775 Å, E–S distance 3.30 Å, formation energy from the elements -34.60 eV per formula unit
- Cs6Cu12U2S15: a 19.048 Å, E–S distance 3.39 Å, formation energy from the elements -35.67 eV per formula unit